# Crystal structures of Mg14CdCO16 (calculated, ±5 kcal/mol)

a) P4mm, 308.9 Å³ per formula unit, relative energy 1.9 kcal/mol; a = 8.596 Å, c = 4.180 Å
   Mg: 6 O at 2.02–2.35 Å
   Cd: 6 O at 2.09–2.26 Å
   C: 1 O at 1.21 Å
   O: 4 to 6 Mg at 2.02–2.35 Å, 0 to 2 Cd at 2.09–2.26 Å, 0 to 1 C at 1.21 Å

b) Pm, 307.3 Å³ per formula unit, relative energy 0.0 kcal/mol; a = 4.181 Å, b = 8.686 Å, c = 8.462 Å, β = 90.5 °
   Mg: 6 O at 1.97–2.39 Å
   Cd: 6 O at 2.10–2.40 Å
   C: 2 O at 1.33–1.40 Å
   O: 4 to 6 Mg at 1.97–2.39 Å, 0 to 2 Cd at 2.10–2.40 Å, 0 to 1 C at 1.33–1.40 Å

# Crystal structures of Mg14CdCrO16 (±7 meV/atom)

a) Pmmm, 305.8 Å³ per formula unit, relative energy 0 meV/atom
   Mg: 6 O at 2.02–2.19 Å
   Cr: 6 O at 2.00–2.26 Å
   Cd: 6 O at 2.12–2.26 Å
   O: 4 to 6 Mg at 2.02–2.19 Å, 0 to 2 Cr at 2.00–2.26 Å, 0 to 2 Cd at 2.12–2.26 Å

b) Pmmm, 305.6 Å³ per formula unit, relative energy 2 meV/atom
   Mg: 6 O at 2.00–2.18 Å
   Cr: 6 O at 2.08–2.22 Å
   Cd: 6 O at 2.12–2.27 Å
   O: 0 to 2 Cr at 2.08–2.22 Å, 4 to 6 Mg at 2.00–2.18 Å, 0 to 2 Cd at 2.12–2.27 Å